# Relaxed crystal structures (computed, machine-learned potential, ±0.03 eV/atom)

### Dy3Se4
Space group I-43d (No. 220), 28 atoms in the conventional cell
Cell: a = 8.634 Å
Dy ×12 at 0.3750 0.5000 0.7500; neighbours 8 Se at 2.88–3.10 Å
Se ×16 at 0.5714 0.0714 0.4286; neighbours 6 Dy at 2.88–3.10 Å
Volume 160.9 Å³ per formula unit, formation energy -2.152 eV/atom
Same arrangement of atoms: Pu3Se4, Sm3Se4, Ce3S4, Hf3N4

---

### SrDy2Se4
Space group Pnma (No. 62), 28 atoms in the conventional cell
Cell: a = 12.427 Å, b = 4.137 Å, c = 14.866 Å
Sr ×4 at 0.2581 0.7500 0.6630; neighbours 8 Se at 3.19–3.43 Å
Dy ×4 at 0.9331 0.7500 0.6108; neighbours 6 Se at 2.81–2.87 Å
Dy ×4 at 0.9176 0.7500 0.0998; neighbours 6 Se at 2.79–2.87 Å
Se ×4 at 0.9119 0.7500 0.4215; neighbours 3 Dy at 2.83–2.87 Å, 2 Sr at 3.21 Å
Se ×4 at 0.5235 0.7500 0.7158; neighbours 3 Dy at 2.79–2.81 Å, 2 Sr at 3.39–3.43 Å
Se ×4 at 0.6313 0.7500 0.4721; neighbours 3 Dy at 2.86 Å, 2 Sr at 3.19 Å
Se ×4 at 0.7070 0.7500 0.1756; neighbours 3 Dy at 2.85–2.87 Å, 2 Sr at 3.20 Å
Volume 191.1 Å³ per formula unit, formation energy -2.260 eV/atom